# Relaxed crystal structures (calculated, from a machine-learned potential, ±0.7 kcal/mol per atom)

AgBePO4
Space group P2_1/c (No. 14), 84 atoms in the conventional cell
Cell: a = 8.170 Å, b = 7.844 Å, c = 16.512 Å, β = 119.46 °
Be ×4 at 0.5158 0.1735 0.9195; neighbours 4 O at 1.62–1.64 Å
Be ×4 at 0.8445 0.8294 0.4088; neighbours 4 O at 1.61–1.63 Å
Be ×4 at 0.1810 0.8257 0.2583; neighbours 4 O at 1.61–1.64 Å
Ag ×4 at 0.2227 0.9845 0.4356; neighbours 4 O at 2.31–2.50 Å
Ag ×4 at 0.1367 0.5211 0.4126; neighbours 5 O at 2.35–2.57 Å
Ag ×4 at 0.5017 0.9877 0.2521; neighbours 6 O at 2.57–2.72 Å
P ×4 at 0.1602 0.7066 0.0898; neighbours 4 O at 1.53 Å
P ×4 at 0.5239 0.7036 0.4171; neighbours 4 O at 1.53 Å
P ×4 at 0.8186 0.7087 0.2372; neighbours 4 O at 1.53 Å
O ×4 at 0.1135 0.5258 0.1066; neighbours 1 P at 1.53 Å, 1 Be at 1.63 Å, 1 Ag at 2.50 Å
O ×4 at 0.8831 0.3298 0.3510; neighbours 1 P at 1.53 Å, 1 Be at 1.61 Å, 1 Ag at 2.35 Å
O ×4 at 0.6899 0.8246 0.4432; neighbours 1 P at 1.53 Å, 1 Be at 1.62 Å, 1 Ag at 2.31 Å
O ×4 at 0.0418 0.7448 0.4867; neighbours 1 P at 1.54 Å, 1 Be at 1.63 Å, 1 Ag at 2.47 Å
O ×4 at 0.2927 0.3253 0.3469; neighbours 1 P at 1.53 Å, 1 Be at 1.62 Å, 1 Ag at 2.55 Å
O ×4 at 0.7754 0.9773 0.7034; neighbours 1 P at 1.54 Å, 1 Be at 1.64 Å, 2 Ag at 2.32–2.72 Å
O ×4 at 0.5971 0.9798 0.9337; neighbours 1 P at 1.53 Å, 1 Be at 1.63 Å, 1 Ag at 2.42 Å
O ×4 at 0.7549 0.7668 0.8097; neighbours 1 P at 1.54 Å, 1 Be at 1.61 Å, 2 Ag at 2.65–2.69 Å
O ×4 at 0.3788 0.7756 0.8141; neighbours 1 P at 1.53 Å, 1 Be at 1.62 Å, 2 Ag at 2.58–2.71 Å
O ×4 at 0.3700 0.7846 0.6192; neighbours 1 P at 1.54 Å, 1 Be at 1.62 Å, 1 Ag at 2.57 Å
O ×4 at 0.0289 0.7560 0.7821; neighbours 1 P at 1.53 Å, 1 Be at 1.61 Å, 1 Ag at 2.57 Å
O ×4 at 0.4358 0.7541 0.9782; neighbours 1 P at 1.54 Å, 1 Be at 1.64 Å, 1 Ag at 2.41 Å
Volume 76.8 Å³ per formula unit, formation energy −374 kcal/mol

---

Rb2AuAsBr6
Space group Fm-3m (No. 225), 40 atoms in the conventional cell
Cell: a = 10.707 Å
Rb ×8 at 0.7500 0.7500 0.7500; neighbours 12 Br at 3.79 Å
As ×4 at 0.5000 0.5000 0.0000; neighbours 6 Br at 2.63 Å
Au ×4 at 0.5000 0.5000 0.5000; neighbours 6 Br at 2.72 Å
Br ×24 at 0.7456 0.0000 0.5000; neighbours 1 As at 2.63 Å, 1 Au at 2.72 Å, 4 Rb at 3.79 Å
Volume 306.9 Å³ per formula unit, formation energy −218 kcal/mol
Same arrangement of atoms: Rb2NaSmCl6, Ca2HfSnO6, Rb2CuSbBr6, Ba2LuReO6

---

Ni2PO5
Space group Pnma (No. 62), 32 atoms in the conventional cell
Cell: a = 6.900 Å, b = 6.195 Å, c = 7.521 Å
Ni ×4 at 0.5000 0.5000 0.0000; neighbours 6 O at 2.03–2.06 Å
Ni ×4 at 0.6365 0.7500 0.7255; neighbours 6 O at 1.87–2.24 Å
P ×4 at 0.6191 0.2500 0.6356; neighbours 4 O at 1.49–1.56 Å
O ×4 at 0.5587 0.7500 0.4772; neighbours 1 P at 1.49 Å, 1 Ni at 1.94 Å
O ×4 at 0.6061 0.2500 0.1463; neighbours 4 Ni at 1.87–2.04 Å
O ×8 at 0.6311 0.4453 0.7627; neighbours 1 P at 1.54 Å, 2 Ni at 1.91–2.03 Å
O ×4 at 0.6947 0.7500 0.0190; neighbours 1 P at 1.56 Å, 3 Ni at 2.06–2.24 Å
Volume 80.4 Å³ per formula unit, formation energy −324 kcal/mol

# Relaxed crystal structures (±0.05 eV per atom)

Cs5Mo8H6PO32
Space group Cmcm (No. 63), 208 atoms in the conventional cell
Cell: a = 8.787 Å, b = 23.049 Å, c = 15.808 Å
Cs ×4 at 0.5000 0.1188 0.2500; neighbours 14 O at 2.99–3.81 Å
Cs ×8 at 0.5000 0.1170 0.9569; neighbours 10 O at 3.02–3.31 Å
Cs ×8 at 0.5000 0.3591 0.0293; neighbours 12 O at 3.00–3.88 Å
Mo ×16 at 0.1805 0.2382 0.1451; neighbours 6 O at 1.71–2.42 Å
Mo ×16 at 0.1896 0.0172 0.1494; neighbours 6 O at 1.70–2.42 Å
P ×4 at 0.0000 0.1275 0.2500; neighbours 4 O at 1.54 Å
H ×4 at 0.0000 0.3139 0.2500; neighbours 1 O at 0.98 Å
H ×4 at 0.5000 0.4420 0.2500; neighbours 1 O at 0.99 Å
H ×8 at 0.4139 0.0756 0.7500; neighbours 1 O at 0.97 Å
H ×8 at 0.4117 0.3436 0.2500; neighbours 1 O at 0.96 Å
O ×4 at 0.0000 0.2714 0.2500; neighbours 1 H at 0.98 Å, 4 Mo at 2.42 Å
O ×8 at 0.0000 0.1670 0.1711; neighbours 1 P at 1.55 Å, 2 Mo at 2.32 Å, 1 Cs at 3.22 Å
O ×8 at 0.2568 0.2095 0.2500; neighbours 2 Mo at 1.91 Å, 1 Cs at 2.99 Å
O ×8 at 0.0000 0.2547 0.0816; neighbours 2 Mo at 1.92 Å, 2 Cs at 3.02–3.16 Å
O ×16 at 0.2835 0.1976 0.0754; neighbours 1 Mo at 1.71 Å, 3 Cs at 3.25–3.81 Å
O ×16 at 0.2603 0.3059 0.1442; neighbours 1 Mo at 1.71 Å, 2 Cs at 3.04–3.31 Å
O ×4 at 0.5000 0.4848 0.2500; neighbours 1 H at 0.99 Å, 4 Mo at 2.42 Å
O ×8 at 0.1421 0.0884 0.2500; neighbours 1 P at 1.54 Å, 2 Mo at 2.32 Å, 1 Cs at 3.22 Å
O ×8 at 0.8024 0.4984 0.2500; neighbours 2 Mo at 1.92 Å, 1 Cs at 3.27 Å
O ×8 at 0.0000 0.0444 0.1065; neighbours 2 Mo at 1.91 Å, 1 Cs at 3.09 Å
O ×16 at 0.3148 0.0613 0.0978; neighbours 1 Mo at 1.70 Å, 3 Cs at 3.04–3.88 Å
O ×16 at 0.7043 0.4514 0.1003; neighbours 1 Mo at 1.71 Å, 2 Cs at 3.00–3.17 Å
O ×4 at 0.5000 0.1020 0.7500; neighbours 2 H at 0.97 Å, 2 Cs at 3.29 Å
O ×4 at 0.5000 0.3684 0.2500; neighbours 2 H at 0.96 Å, 2 Cs at 3.50 Å
Volume 800.3 Å³ per formula unit, formation energy -104.49 eV per formula unit

Fe3Mo5N8
Space group C2/m (No. 12), 32 atoms in the conventional cell
Cell: a = 22.586 Å, b = 2.844 Å, c = 4.940 Å, β = 102.50 °
Fe ×2 at 0.5000 0.5000 0.0000; neighbours 6 N at 2.19 Å, 2 Mo at 2.76 Å
Fe ×4 at 0.7496 0.5000 0.2482; neighbours 6 N at 2.17–2.19 Å, 2 Mo at 2.73 Å
Mo ×4 at 0.6254 0.5000 0.1283; neighbours 6 N at 2.10–2.13 Å, 2 Fe at 2.74–2.76 Å, 6 Mo at 2.83–2.87 Å
Mo ×4 at 0.6266 0.0000 0.6259; neighbours 6 N at 2.09–2.12 Å, 1 Fe at 2.73 Å, 7 Mo at 2.79–2.87 Å
Mo ×2 at 0.5000 0.0000 0.5000; neighbours 6 N at 2.17–2.19 Å, 4 Mo at 2.79–2.84 Å
N ×4 at 0.5659 0.0000 0.2383; neighbours 4 Mo at 2.10–2.17 Å, 2 Fe at 2.21 Å
N ×4 at 0.5655 0.5000 0.7315; neighbours 5 Mo at 2.12–2.19 Å, 1 Fe at 2.19 Å
N ×4 at 0.8147 0.0000 0.1471; neighbours 3 Mo at 2.10–2.12 Å, 3 Fe at 2.17 Å
N ×4 at 0.8147 0.5000 0.6478; neighbours 3 Mo at 2.09–2.10 Å, 3 Fe at 2.17–2.19 Å
Volume 154.9 Å³ per formula unit, formation energy -4.80 eV per formula unit